Crystal structure (computed, from a machine-learned potential, ±0.03 eV/atom)

BaCaI4
Space group P2/c (No. 13), 12 atoms in the conventional cell
Cell: a = 7.864 Å, b = 8.155 Å, c = 8.162 Å, β = 101.35 °
Ba ×2 at 0.0000 0.2695 0.7500; neighbours 8 I at 3.42–3.68 Å
Ca ×2 at 0.5000 0.8356 0.7500; neighbours 6 I at 3.05–3.20 Å
I ×4 at 0.7469 0.5634 0.9017; neighbours 1 Ca at 3.05 Å, 2 Ba at 3.42–3.49 Å
I ×4 at 0.7511 0.9362 0.5114; neighbours 2 Ca at 3.14–3.20 Å, 2 Ba at 3.58–3.68 Å
Volume 256.6 Å³ per formula unit, formation energy -1.945 eV/atom